Relaxed crystal structures (computed, ±1.2 kcal/mol per atom)

### ZnPbP14
Space group Pnma (No. 62), 64 atoms in the conventional cell
Cell: a = 12.555 Å, b = 9.797 Å, c = 10.494 Å
Zn ×4 at 0.3224 0.7500 0.0026; neighbours 4 P at 2.39–2.47 Å
P ×4 at 0.4696 0.7500 0.8466; neighbours 2 P at 2.20 Å, 1 Zn at 2.47 Å, 1 Pb at 2.75 Å
P ×4 at 0.1784 0.7500 0.8523; neighbours 2 P at 2.19 Å, 1 Zn at 2.40 Å, 1 Pb at 2.77 Å
P ×8 at 0.3562 0.5516 0.1296; neighbours 2 P at 2.19 Å, 1 Zn at 2.39 Å, 1 Pb at 3.02 Å
P ×8 at 0.0287 0.5775 0.3533; neighbours 3 P at 2.19–2.21 Å
P ×4 at 0.0580 0.7500 0.2217; neighbours 3 P at 2.21–2.24 Å
P ×8 at 0.0664 0.0833 0.2127; neighbours 3 P at 2.20–2.28 Å
P ×4 at 0.4131 0.7500 0.4022; neighbours 3 P at 2.21–2.24 Å
P ×8 at 0.0794 0.5791 0.9171; neighbours 3 P at 2.19–2.28 Å
P ×8 at 0.3160 0.5785 0.3307; neighbours 3 P at 2.19–2.22 Å
Pb ×4 at 0.6818 0.7500 0.9114; neighbours 4 P at 2.75–3.02 Å
Volume 322.7 Å³ per formula unit, formation energy -31 kcal/mol

---

### Pd3P
Space group Pnma (No. 62), 16 atoms in the conventional cell
Cell: a = 5.978 Å, b = 7.392 Å, c = 5.135 Å
P ×4 at 0.3822 0.2500 0.9575; neighbours 8 Pd at 2.30–2.56 Å
Pd ×4 at 0.5252 0.2500 0.3738; neighbours 2 P at 2.30 Å, 12 Pd at 2.82–3.25 Å
Pd ×8 at 0.6751 0.0618 0.8380; neighbours 3 P at 2.32–2.56 Å, 11 Pd at 2.78–3.21 Å
Volume 56.7 Å³ per formula unit, formation energy -48 kcal/mol

---

### Pd15P2
Space group R-3 (No. 148), 51 atoms in the conventional cell
Cell: a = 7.079 Å, c = 16.973 Å
P ×6 at 0.3333 0.6667 0.9525; neighbours 9 Pd at 2.24–2.97 Å
Pd ×18 at 0.0666 0.6181 0.2965; neighbours 2 P at 2.25–2.97 Å, 13 Pd at 2.63–3.33 Å
Pd ×18 at 0.9255 0.5727 0.1288; neighbours 1 P at 2.24 Å, 13 Pd at 2.62–3.33 Å
Pd ×6 at 0.3333 0.6667 0.7462; neighbours 13 Pd at 2.63–3.21 Å
Pd ×3 at 0.3333 0.6667 0.1667; neighbours 12 Pd at 2.70–2.81 Å
Volume 245.5 Å³ per formula unit, formation energy -104 kcal/mol